Isostructural Sr2TbZO6, Z = Ti, Fe, Co and Ni, Fm-3m (No. 225) (calculated, from a machine-learned potential, ±0.7 kcal/mol per atom)

compound   a (Å)  volume per formula unit (Å³)  Z–O distance (Å)  energy of formation (kcal/mol)
Sr2TbTiO6  8.116  133.7                         1.94              -773
Sr2TbFeO6  7.973  126.7                         1.88              -629
Sr2TbCoO6  7.924  124.4                         1.87              -604
Sr2TbNiO6  7.911  123.8                         1.86              -594

Isostructural Sr2AReO6, A = Tb, Dy, Ho, Er, Tm and Yb, Fm-3m (No. 225)

compound	a (Å)	volume per formula unit (Å³)	A–O distance (Å)	energy of formation (kcal/mol)
Sr2TbReO6	8.273	141.6	2.19	-654
Sr2DyReO6	8.253	140.5	2.18	-659
Sr2HoReO6	8.234	139.6	2.17	-662
Sr2ErReO6	8.217	138.7	2.16	-665
Sr2TmReO6	8.197	137.7	2.15	-667
Sr2YbReO6	8.176	136.6	2.14	-653